Relaxed crystal structure (calculated, ±3 kJ/mol per atom)

### Li4MnVP3O12
Space group P1 (No. 1), 42 atoms in the conventional cell
Cell: a = 8.296 Å, b = 8.335 Å, c = 9.074 Å, α = 90.62 °, β = 116.72 °, γ = 119.58 °
Li ×1; neighbours 4 O at 1.88–2.08 Å
Li ×1; neighbours 4 O at 1.96–2.00 Å
Li ×1; neighbours 4 O at 1.88–2.17 Å
Li ×1; neighbours 3 O at 1.88–1.95 Å
Li ×1; neighbours 4 O at 1.95–2.15 Å
Li ×1; neighbours 4 O at 1.90–2.27 Å
Li ×1; neighbours 4 O at 1.90–2.05 Å
Li ×1; neighbours 4 O at 1.92–2.15 Å
Mn ×1; neighbours 6 O at 2.12–2.29 Å
Mn ×1; neighbours 6 O at 2.04–2.23 Å
V ×1; neighbours 6 O at 1.91–2.12 Å
V ×1; neighbours 6 O at 1.94–2.06 Å
P ×1; neighbours 4 O at 1.52–1.57 Å
P ×1; neighbours 4 O at 1.52–1.56 Å
P ×1; neighbours 4 O at 1.52–1.57 Å
P ×1; neighbours 4 O at 1.51–1.55 Å
P ×1; neighbours 4 O at 1.48–1.57 Å
P ×1; neighbours 4 O at 1.51–1.56 Å
O ×1; neighbours 1 P at 1.57 Å, 2 Li at 1.98–2.01 Å, 1 V at 2.03 Å
O ×1; neighbours 1 P at 1.52 Å, 1 Li at 1.89 Å, 1 Mn at 2.12 Å
O ×1; neighbours 1 P at 1.54 Å, 2 Li at 1.94–2.00 Å, 1 Mn at 2.29 Å
O ×1; neighbours 1 P at 1.56 Å, 2 Li at 1.96–2.15 Å, 1 V at 2.06 Å
O ×1; neighbours 1 P at 1.57 Å, 2 Li at 1.96–2.27 Å, 1 V at 1.97 Å
O ×1; neighbours 1 P at 1.54 Å, 2 Li at 1.95 Å, 1 Mn at 2.23 Å
O ×1; neighbours 1 P at 1.52 Å, 1 V at 1.95 Å
O ×1; neighbours 1 P at 1.52 Å, 1 V at 1.91 Å
O ×1; neighbours 1 P at 1.52 Å, 1 Li at 1.88 Å, 1 Mn at 2.13 Å
O ×1; neighbours 1 P at 1.52 Å, 1 Li at 1.88 Å, 1 Mn at 2.19 Å
O ×1; neighbours 1 P at 1.53 Å, 1 Li at 1.95 Å, 1 V at 2.07 Å
O ×1; neighbours 1 P at 1.52 Å, 1 Li at 1.88 Å, 1 Mn at 2.19 Å
O ×1; neighbours 1 P at 1.54 Å, 1 Li at 1.92 Å, 1 V at 2.11 Å
O ×1; neighbours 1 P at 1.51 Å, 1 Li at 1.88 Å, 1 Mn at 2.22 Å
O ×1; neighbours 1 P at 1.54 Å, 1 Li at 1.92 Å, 1 V at 2.07 Å
O ×1; neighbours 1 P at 1.55 Å, 1 Li at 1.94 Å, 1 V at 1.98 Å
O ×1; neighbours 1 P at 1.48 Å, 1 Mn at 2.04 Å
O ×1; neighbours 1 P at 1.51 Å, 1 Li at 2.00 Å, 1 Mn at 2.10 Å
O ×1; neighbours 1 P at 1.57 Å, 2 Li at 1.98–2.13 Å, 1 V at 2.12 Å
O ×1; neighbours 1 P at 1.54 Å, 2 Li at 1.90–2.17 Å, 1 Mn at 2.16 Å
O ×1; neighbours 1 P at 1.55 Å, 2 Li at 1.90–2.08 Å, 1 Mn at 2.23 Å
O ×1; neighbours 1 P at 1.56 Å, 1 V at 2.02 Å, 2 Li at 2.05–2.15 Å
O ×1; neighbours 1 P at 1.55 Å, 1 Li at 1.94 Å, 1 V at 1.94 Å
O ×1; neighbours 1 P at 1.55 Å, 2 Li at 1.93–1.99 Å, 1 Mn at 2.20 Å
Volume 232.5 Å³ per formula unit, formation energy -5277 kJ/mol